Polymorphs of Rb4MgSe4O14 (calculated, ±4 kcal/mol)

1) P1, 409.9 Å³ per formula unit, relative energy 2.8 kcal/mol; a = 7.572 Å, b = 7.615 Å, c = 8.081 Å, α = 62.3 °, β = 83.3 °, γ = 86.7 °
   Rb: 7 to 9 O at 2.74–3.75 Å
   Mg: 5 O at 1.99–2.12 Å
   Se: 3 to 4 O at 1.59–1.79 Å
   O: 1 to 2 Se at 1.59–1.79 Å, 0 to 1 Mg at 1.99–2.12 Å, 1 to 4 Rb at 2.74–3.75 Å
2) P1, 413.9 Å³ per formula unit, relative energy 0.0 kcal/mol; a = 7.683 Å, b = 7.685 Å, c = 7.816 Å, α = 81.9 °, β = 65.2 °, γ = 83.4 °
   Rb: 7 to 9 O at 2.79–3.63 Å
   Mg: 5 O at 1.99–2.11 Å
   Se: 3 to 4 O at 1.60–1.82 Å
   O: 1 to 2 Se at 1.60–1.82 Å, 0 to 1 Mg at 1.99–2.11 Å, 1 to 4 Rb at 2.79–3.63 Å
3) P1, 412.3 Å³ per formula unit, relative energy 3.5 kcal/mol; a = 7.522 Å, b = 7.589 Å, c = 7.939 Å, α = 66.2 °, β = 86.6 °, γ = 84.0 °
   Rb: 7 to 11 O at 2.76–3.48 Å
   Mg: 6 O at 1.99–2.31 Å
   Se: 3 to 4 O at 1.60–1.89 Å
   O: 1 to 2 Se at 1.60–1.89 Å, 2 to 3 Rb at 2.76–3.48 Å, 0 to 1 Mg at 1.99–2.31 Å
4) P1, 449.9 Å³ per formula unit, relative energy 4.3 kcal/mol; a = 7.306 Å, b = 7.322 Å, c = 9.044 Å, α = 100.1 °, β = 108.1 °, γ = 93.1 °
   Rb: 8 O at 2.82–3.67 Å, 0 to 1 Se at 3.36 Å
   Mg: 5 O at 1.96–2.11 Å
   Se: 3 to 4 O at 1.60–1.79 Å, 0 to 1 Rb at 3.36 Å
   O: 1 to 2 Se at 1.60–1.79 Å, 1 to 3 Rb at 2.82–3.67 Å, 0 to 1 Mg at 1.96–2.11 Å
5) P1, 431.4 Å³ per formula unit, relative energy 21.1 kcal/mol; a = 7.747 Å, b = 7.784 Å, c = 8.086 Å, α = 64.2 °, β = 79.8 °, γ = 88.0 °
   Rb: 8 to 10 O at 2.75–3.69 Å
   Mg: 5 O at 1.91–2.15 Å
   Se: 3 to 4 O at 1.60–1.81 Å
   O: 1 to 2 Se at 1.60–1.81 Å, 0 to 1 Mg at 1.91–2.15 Å, 1 to 3 Rb at 2.75–3.69 Å

* * *

Polymorphs of Rb4Mo5H4Se2O23 (±20 kJ/mol)

1) C2, 565.4 Å³ per formula unit, energy above the lowest 4.1 kJ/mol; a = 19.545 Å, b = 10.213 Å, c = 11.946 Å, β = 108.5 °
   Rb: 9 to 10 O at 2.81–3.75 Å
   Mo: 6 O at 1.70–2.35 Å
   H: 1 O at 0.97 Å
   Se: 3 O at 1.66–1.72 Å
   O: 0 to 2 H at 0.97 Å, 0 to 3 Rb at 2.81–3.75 Å, 0 to 1 Se at 1.66–1.72 Å, 0 to 2 Mo at 1.70–2.35 Å
2) P2_1/c, 562.1 Å³ per formula unit, energy above the lowest 0.0 kJ/mol; a = 10.014 Å, b = 23.301 Å, c = 11.163 Å, β = 120.3 °
   Rb: 7 to 10 O at 2.77–3.63 Å
   Mo: 6 O at 1.71–2.36 Å
   H: 1 O at 0.96 Å
   Se: 3 O at 1.66–1.73 Å
   O: 0 to 1 Se at 1.66–1.73 Å, 0 to 2 Mo at 1.71–2.36 Å, 0 to 3 Rb at 2.77–3.63 Å, 0 to 2 H at 0.96 Å